Lowest-energy products of mixtures of solids, 0 K (computed, from a machine-learned potential)

HfO2 + Na: no products of lower energy found

Sm2S3 + La → LaS + 2 SmS
Formation energies (eV): Sm2S3 -11.940; La 0.000; LaS -4.773; SmS -4.813.
ΔE = 1×(-4.773) + 2×(-4.813) − 1×(-11.940) − 1×(0.000) ≈ -2.46 ± 0.2 eV

YN + Ge3N4: no products of lower energy found

WSe2 + SiSe2: no products of lower energy found

2 AsCl5 + 5 Be → 2 As + 5 BeCl2
Formation energies (eV): AsCl5 -3.5452; Be 0.0000; As 0.0000; BeCl2 -5.1908.
ΔE = 2×(0.0000) + 5×(-5.1908) − 2×(-3.5452) − 5×(0.0000) ≈ -18.86 ± 0.3 eV

PdO + Rh2O3: no products of lower energy found

Hg2I2 + PrI3: no products of lower energy found

RuF4 + 2 Sn ⟶ Ru + 2 SnF2
Formation energies (kJ/mol): RuF4 -794.094; Sn 0.000; Ru 0.000; SnF2 -682.303.
ΔE = 1×(0.000) + 2×(-682.303) − 1×(-794.094) − 2×(0.000) ≈ -571 ± 13 kJ/mol

La2O3 + Co: no products of lower energy found
PtS2 + HgS: no products of lower energy found
YbF3 + CF4: no products of lower energy found
3 HgS + Cs2S ⟶ Cs2Hg3S4   -1.55 ± 0.2 eV

HBr + BaBr2: no products of lower energy found
ZrO2 + Rb: no products of lower energy found
CuBr2 + RhBr3: no products of lower energy found
Yb2S3 + PtS2: no products of lower energy found

PtTe + As2Te3 ⟶ 4 Te + PtAs2   -25 ± 6 kcal/mol
Dy2O3 + Bi2O3: no products of lower energy found
FeBr2 + 2 Rb ⟶ Fe + 2 RbBr   -130 ± 2 kcal/mol
MnSe + Eu ⟶ Mn + EuSe   -65 ± 3 kcal/mol
CoF2 + CeF4: no products of lower energy found
CaSe + Y: no products of lower energy found
MnS + Rh2S3: no products of lower energy found
4 TmCl3 + Th ⟶ ThCl4 + 4 TmCl2   -22 ± 8 kcal/mol

NdCl3 + GeCl4: no products of lower energy found

TlI3 + LiI: no products of lower energy found

3 H2O + Eu2O3 → 2 EuH3O3
Formation energies (kJ/mol): H2O −323.1; Eu2O3 −1667.0; EuH3O3 −1357.7.
ΔE = 2×(−1357.7) − 3×(−323.1) − 1×(−1667.0) ≈ −79 ± 40 kJ/mol

Be3N2 + AlN: no products of lower energy found

ZnSe + Sn: no products of lower energy found

3 K2O + 2 Dy → 6 K + Dy2O3
Formation energies (kJ/mol): K2O −350; Dy 0; K 0; Dy2O3 −1871.
ΔE = 6×(0) + 1×(−1871) − 3×(−350) − 2×(0) = −821 ± 20 kJ/mol

3 MoTe2 + 4 Er → 3 Mo + 2 Er2Te3
Formation energies (kJ/mol): MoTe2 −98.8; Er 0.0; Mo 0.0; Er2Te3 −796.5.
ΔE = 3×(0.0) + 2×(−796.5) − 3×(−98.8) − 4×(0.0) ≈ −1297 ± 50 kJ/mol

WF6 + 6 Tl → W + 6 TlF
Formation energies (kJ/mol): WF6 −1794.4; Tl 0.0; W 0.0; TlF −325.9.
ΔE = 1×(0.0) + 6×(−325.9) − 1×(−1794.4) − 6×(0.0) ≈ −161 ± 20 kJ/mol

AcCl3 + MgCl2: no products of lower energy found

Sm2O3 + Ir: no products of lower energy found